Relaxed crystal structures (computed, ±0.04 eV/atom)

KUSiO7
Space group P2_1 (No. 4), 20 atoms in the conventional cell
Cell: a = 6.673 Å, b = 7.061 Å, c = 6.815 Å, β = 104.45 °
K ×2 at 0.2869 0.0517 0.9287; neighbours 9 O at 2.81–3.21 Å
U ×2 at 0.3616 0.7319 0.4785; neighbours 7 O at 1.80–2.48 Å
Si ×2 at 0.8458 0.7301 0.5607; neighbours 4 O at 1.58–1.73 Å
O ×2 at 0.3400 0.7531 0.2103; neighbours 1 U at 1.80 Å, 2 K at 2.81–3.21 Å
O ×2 at 0.5900 0.2228 0.2479; neighbours 1 U at 1.81 Å, 2 K at 2.83 Å
O ×2 at 0.3080 0.4083 0.4615; neighbours 1 Si at 1.61 Å, 2 U at 2.31–2.48 Å
O ×2 at 0.6842 0.5566 0.5009; neighbours 1 Si at 1.62 Å, 2 U at 2.32–2.45 Å, 1 K at 2.98 Å
O ×2 at 0.0215 0.7289 0.4428; neighbours 1 Si at 1.58 Å, 1 U at 2.22 Å, 1 K at 3.10 Å
O ×2 at 0.0506 0.2223 0.1795; neighbours 1 O at 1.35 Å, 1 Si at 1.73 Å, 2 K at 2.86–3.19 Å
O ×2 at 0.9514 0.0554 0.1367; neighbours 1 O at 1.35 Å, 1 K at 2.93 Å
Volume 155.5 Å³ per formula unit, formation energy -2.510 eV/atom

K2USi6O15
Space group P-1 (No. 2), 96 atoms in the conventional cell
Cell: a = 7.193 Å, b = 11.994 Å, c = 17.149 Å, α = 99.63 °, β = 90.95 °, γ = 106.13 °
K ×2 at 0.7032 0.3770 0.4810; neighbours 9 O at 2.74–3.47 Å
K ×2 at 0.6437 0.3251 0.9617; neighbours 8 O at 2.64–3.21 Å
K ×2 at 0.6143 0.2046 0.7513; neighbours 8 O at 2.83–3.35 Å
K ×2 at 0.3930 0.7587 0.7391; neighbours 8 O at 2.86–3.26 Å
U ×2 at 0.8935 0.7758 0.1363; neighbours 7 O at 2.22–3.18 Å
U ×2 at 0.8766 0.7393 0.6094; neighbours 7 O at 2.23–2.81 Å
Si ×2 at 0.9688 0.5062 0.6933; neighbours 4 O at 1.59–1.63 Å
Si ×2 at 0.9449 0.8974 0.3418; neighbours 4 O at 1.59–1.63 Å
Si ×2 at 0.9314 0.4876 0.1340; neighbours 4 O at 1.59–1.64 Å
Si ×2 at 0.9240 0.8398 0.8278; neighbours 4 O at 1.59–1.64 Å
Si ×2 at 0.8403 0.6670 0.4034; neighbours 4 O at 1.59–1.63 Å
Si ×2 at 0.8080 0.6410 0.9325; neighbours 4 O at 1.58–1.63 Å
Si ×2 at 0.7354 0.0223 0.9232; neighbours 4 O at 1.59–1.63 Å
Si ×2 at 0.6947 0.9400 0.5635; neighbours 4 O at 1.59–1.64 Å
Si ×2 at 0.5499 0.4895 0.6681; neighbours 4 O at 1.59–1.63 Å
Si ×2 at 0.4483 0.4805 0.8348; neighbours 4 O at 1.59–1.63 Å
Si ×2 at 0.3160 0.9709 0.6010; neighbours 4 O at 1.59–1.64 Å
Si ×2 at 0.3090 0.9893 0.8935; neighbours 4 O at 1.59–1.64 Å
O ×2 at 0.9820 0.1482 0.7409; neighbours 1 Si at 1.59 Å, 1 U at 2.22 Å, 1 K at 2.91 Å
O ×2 at 0.9700 0.3901 0.3564; neighbours 1 Si at 1.59 Å, 1 U at 2.28 Å, 2 K at 2.89–3.00 Å
O ×2 at 0.9682 0.3751 0.8602; neighbours 1 Si at 1.59 Å, 1 U at 2.30 Å, 2 K at 2.92–3.13 Å
O ×2 at 0.9652 0.4388 0.2143; neighbours 2 Si at 1.62 Å, 1 K at 3.19 Å
O ×2 at 0.9337 0.5987 0.3322; neighbours 2 Si at 1.61 Å
O ×2 at 0.9247 0.8064 0.4028; neighbours 2 Si at 1.61 Å
O ×2 at 0.9054 0.9785 0.6131; neighbours 2 Si at 1.63 Å, 1 U at 2.81 Å
O ×2 at 0.8928 0.6389 0.4873; neighbours 1 Si at 1.59 Å, 1 U at 2.26 Å, 2 K at 3.01–3.04 Å
O ×2 at 0.8776 0.9587 0.8726; neighbours 2 Si at 1.62 Å, 1 U at 3.18 Å
O ×2 at 0.8469 0.8050 0.7370; neighbours 1 Si at 1.59 Å, 1 U at 2.23 Å, 1 K at 3.16 Å
O ×2 at 0.8241 0.7359 0.8753; neighbours 2 Si at 1.61 Å
O ×2 at 0.8139 0.1580 0.9164; neighbours 1 Si at 1.59 Å, 1 U at 2.29 Å, 2 K at 2.64–3.35 Å
O ×2 at 0.7389 0.9286 0.3339; neighbours 2 Si at 1.63 Å, 1 K at 2.83 Å
O ×2 at 0.7356 0.4414 0.6838; neighbours 2 Si at 1.63 Å, 2 K at 3.15–3.42 Å
O ×2 at 0.7145 0.0010 0.4864; neighbours 2 Si at 1.61 Å
O ×2 at 0.6921 0.8920 0.1359; neighbours 1 Si at 1.59 Å, 1 U at 2.27 Å, 2 K at 3.07–3.21 Å
O ×2 at 0.6484 0.5199 0.8897; neighbours 2 Si at 1.62 Å, 1 K at 2.81 Å
O ×2 at 0.6384 0.8001 0.5501; neighbours 1 Si at 1.59 Å, 1 U at 2.32 Å, 1 K at 2.74 Å
O ×2 at 0.6078 0.6262 0.3807; neighbours 2 Si at 1.62 Å, 1 K at 3.28 Å
O ×2 at 0.5990 0.5946 0.6193; neighbours 1 Si at 1.59 Å, 1 U at 2.28 Å, 3 K at 2.88–3.47 Å
O ×2 at 0.5483 0.9940 0.6204; neighbours 2 Si at 1.63 Å, 1 K at 3.01 Å
O ×2 at 0.5168 0.9601 0.8821; neighbours 2 Si at 1.63 Å, 1 K at 3.07 Å
O ×2 at 0.4768 0.5355 0.7537; neighbours 2 Si at 1.63 Å, 1 K at 2.95 Å
O ×2 at 0.3713 0.3404 0.8174; neighbours 1 Si at 1.59 Å, 1 U at 2.27 Å, 2 K at 2.83–3.19 Å
O ×2 at 0.3030 0.5441 0.8847; neighbours 2 Si at 1.63 Å, 1 K at 2.79 Å
O ×2 at 0.2627 0.9983 0.9862; neighbours 2 Si at 1.61 Å
O ×2 at 0.2507 0.3129 0.9821; neighbours 1 Si at 1.58 Å, 1 U at 2.22 Å, 1 K at 2.82 Å
O ×2 at 0.1964 0.8406 0.6088; neighbours 1 Si at 1.59 Å, 1 U at 2.28 Å, 2 K at 3.06 Å
O ×2 at 0.1600 0.8714 0.8398; neighbours 2 Si at 1.64 Å, 1 K at 2.86 Å
O ×2 at 0.0053 0.5997 0.9375; neighbours 2 Si at 1.63 Å, 1 K at 2.87 Å
Volume 349.5 Å³ per formula unit, formation energy -3.152 eV/atom

K2ZnSi4O10
Space group P2_12_12_1 (No. 19), 68 atoms in the conventional cell
Cell: a = 7.029 Å, b = 10.001 Å, c = 13.966 Å
K ×4 at 0.2345 0.9004 0.6193; neighbours 8 O at 2.71–3.45 Å
K ×4 at 0.9870 0.1724 0.3991; neighbours 9 O at 2.63–3.47 Å
Zn ×4 at 0.4851 0.3063 0.3567; neighbours 4 O at 1.93–1.97 Å
Si ×4 at 0.2646 0.4381 0.9025; neighbours 4 O at 1.58–1.65 Å
Si ×4 at 0.2350 0.8461 0.3202; neighbours 4 O at 1.58–1.63 Å
Si ×4 at 0.5308 0.0176 0.4208; neighbours 4 O at 1.58–1.63 Å
Si ×4 at 0.1753 0.4016 0.2290; neighbours 4 O at 1.58–1.64 Å
O ×4 at 0.9181 0.0807 0.0106; neighbours 2 Si at 1.63 Å, 1 K at 2.88 Å
O ×4 at 0.8120 0.0071 0.8378; neighbours 2 Si at 1.62 Å, 1 K at 2.89 Å
O ×4 at 0.1055 0.5042 0.3135; neighbours 2 Si at 1.64 Å, 2 K at 2.93–3.47 Å
O ×4 at 0.5061 0.6380 0.6629; neighbours 2 Si at 1.62 Å, 2 K at 3.23–3.30 Å
O ×4 at 0.7184 0.3499 0.2905; neighbours 1 Si at 1.58 Å, 1 Zn at 1.93 Å, 2 K at 2.80–3.00 Å
O ×4 at 0.0280 0.3302 0.5486; neighbours 1 Si at 1.58 Å, 1 Zn at 1.93 Å, 2 K at 2.63–3.31 Å
O ×4 at 0.2269 0.7292 0.7700; neighbours 1 Si at 1.58 Å, 1 Zn at 1.95 Å, 2 K at 2.71–2.88 Å
O ×4 at 0.1923 0.2892 0.8737; neighbours 2 Si at 1.62 Å, 1 K at 3.20 Å
O ×4 at 0.6763 0.4700 0.1181; neighbours 2 Si at 1.63 Å, 2 K at 3.12–3.45 Å
O ×4 at 0.5894 0.9687 0.0722; neighbours 1 Si at 1.58 Å, 1 Zn at 1.97 Å, 2 K at 2.71–2.85 Å
Volume 245.4 Å³ per formula unit, formation energy -2.901 eV/atom